## Crystal structures (calculated, from a machine-learned potential, ±3 kJ/mol per atom)

BaHf4SnO12
Space group Amm2 (No. 38), 36 atoms in the conventional cell
Cell: a = 8.047 Å, b = 8.345 Å, c = 7.701 Å
Ba ×2 at 0.0000 0.5000 0.9603
Hf ×8 at 0.2535 0.7250 0.2539
Sn ×2 at 0.5000 0.5000 0.5519
O ×8 at 0.2570 0.6882 0.9948
O ×4 at 0.2387 0.5000 0.6935
O ×4 at 0.3310 0.5000 0.3482
O ×4 at 0.0000 0.7109 0.2492
O ×4 at 0.5000 0.3109 0.7040
Volume 258.6 Å³ per formula unit, formation energy -5059 kJ/mol

BaHfZrSnO6
Space group F-43m (No. 216), 40 atoms in the conventional cell
Cell: a = 8.290 Å
Ba ×4 at 0.0000 0.0000 0.0000
Hf ×4 at 0.7500 0.7500 0.7500
Zr ×4 at 0.7500 0.2500 0.7500
Sn ×4 at 0.0000 0.0000 0.5000
O ×24 at 0.4994 0.2500 0.7500
Volume 142.4 Å³ per formula unit, formation energy -3034 kJ/mol

BaSrHf2O6
Space group I-42m (No. 121), 20 atoms in the conventional cell
Cell: a = 5.804 Å, c = 8.322 Å
Ba ×2 at 0.5000 0.5000 0.0000
Sr ×2 at 0.5000 0.5000 0.5000
Hf ×4 at 0.5000 0.0000 0.7500
O ×8 at 0.7101 0.2899 0.7406
O ×4 at 0.5000 0.0000 0.0000
Volume 140.2 Å³ per formula unit, formation energy -3593 kJ/mol

BaSrHf4O12
Space group Amm2 (No. 38), 36 atoms in the conventional cell
Cell: a = 8.272 Å, b = 8.481 Å, c = 7.979 Å
Ba ×2 at 0.5000 0.0000 0.5194
Sr ×2 at 0.0000 0.0000 0.9868
Hf ×8 at 0.2570 0.2299 0.2484
O ×8 at 0.2254 0.2256 0.5016
O ×4 at 0.2590 0.0000 0.7667
O ×4 at 0.2278 0.0000 0.2171
O ×4 at 0.5000 0.2432 0.2560
O ×4 at 0.0000 0.7782 0.7579
Volume 279.9 Å³ per formula unit, formation energy -5122 kJ/mol

* * *

## Crystal structures (±0.05 eV/atom)

### BaSrTbHfO6
Space group P222 (No. 16), 40 atoms in the conventional cell
Cell: a = 8.334 Å, b = 8.368 Å, c = 8.373 Å
Ba ×1 at 0.5000 0.5000 0.0000; neighbours 12 O at 2.88–3.08 Å
Ba ×1 at 0.0000 0.0000 0.5000; neighbours 12 O at 2.87–3.03 Å
Ba ×1 at 0.5000 0.0000 0.0000; neighbours 12 O at 2.74–3.34 Å
Ba ×1 at 0.0000 0.5000 0.0000; neighbours 12 O at 2.72–3.17 Å
Sr ×1 at 0.0000 0.5000 0.5000; neighbours 12 O at 2.62–3.36 Å
Sr ×1 at 0.0000 0.0000 0.0000; neighbours 12 O at 2.56–3.30 Å
Sr ×1 at 0.5000 0.0000 0.5000; neighbours 12 O at 2.60–3.29 Å
Sr ×1 at 0.5000 0.5000 0.5000; neighbours 12 O at 2.58–3.19 Å
Tb ×4 at 0.7509 0.7501 0.2525; neighbours 6 O at 2.13–2.16 Å
Hf ×4 at 0.2491 0.2498 0.7472; neighbours 6 O at 2.07–2.09 Å
O ×4 at 0.7801 0.4962 0.2403; neighbours 1 Hf at 2.08 Å, 1 Tb at 2.14 Å, 2 Ba at 2.72–3.08 Å, 2 Sr at 2.84–3.19 Å
O ×4 at 0.7244 0.7611 0.9956; neighbours 1 Hf at 2.09 Å, 1 Tb at 2.16 Å, 3 Ba at 2.74–3.17 Å, 1 Sr at 3.05 Å
O ×4 at 0.4960 0.7188 0.2827; neighbours 1 Hf at 2.09 Å, 1 Tb at 2.15 Å, 2 Sr at 2.58–2.98 Å, 2 Ba at 2.99–3.34 Å
O ×4 at 0.7157 0.0041 0.2751; neighbours 1 Hf at 2.09 Å, 1 Tb at 2.15 Å, 2 Sr at 2.60–3.30 Å, 2 Ba at 2.92–3.03 Å
O ×4 at 0.7872 0.7309 0.5035; neighbours 1 Hf at 2.07 Å, 1 Tb at 2.13 Å, 3 Sr at 2.62–3.29 Å, 1 Ba at 2.87 Å
O ×4 at 0.0040 0.7873 0.2198; neighbours 1 Hf at 2.08 Å, 1 Tb at 2.15 Å, 2 Sr at 2.56–3.36 Å, 2 Ba at 2.94–3.03 Å
Volume 146.0 Å³ per formula unit, formation energy -3.517 eV/atom

---

### Ba2HfUO6
Space group Fm-3m (No. 225), 40 atoms in the conventional cell
Cell: a = 8.605 Å
Ba ×8 at 0.7500 0.2500 0.7500; neighbours 12 O at 3.04 Å
Hf ×4 at 0.5000 0.0000 0.5000; neighbours 6 O at 2.08 Å
U ×4 at 0.0000 0.5000 0.0000; neighbours 6 O at 2.22 Å
O ×24 at 0.2416 0.0000 0.0000; neighbours 1 Hf at 2.08 Å, 1 U at 2.22 Å, 4 Ba at 3.04 Å
Volume 159.3 Å³ per formula unit, formation energy -3.581 eV/atom
Same arrangement of atoms: Rb2KErCl6, K2AgSbF6, Rb2NaScBr6, Cs2AgScF6

---

### Ba5Hf4S13
Space group I4/mmm (No. 139), 44 atoms in the conventional cell
Cell: a = 4.955 Å, c = 45.219 Å
Ba ×4 at 0.5000 0.5000 0.2106; neighbours 9 S at 3.09–3.54 Å
Ba ×4 at 0.5000 0.5000 0.1070; neighbours 12 S at 3.43–3.55 Å
Ba ×2 at 0.0000 0.0000 0.5000; neighbours 12 S at 3.50 Å
Hf ×4 at 0.5000 0.5000 0.3335; neighbours 6 S at 2.47–2.56 Å
Hf ×4 at 0.0000 0.0000 0.0553; neighbours 6 S at 2.47–2.50 Å
S ×4 at 0.5000 0.5000 0.3901; neighbours 2 Hf at 2.47–2.56 Å, 4 Ba at 3.51 Å
S ×8 at 0.5000 0.0000 0.3369; neighbours 2 Hf at 2.48 Å, 4 Ba at 3.28–3.55 Å
S ×8 at 0.5000 0.0000 0.4454; neighbours 2 Hf at 2.48 Å, 4 Ba at 3.43–3.50 Å
S ×4 at 0.5000 0.5000 0.2789; neighbours 1 Hf at 2.47 Å, 5 Ba at 3.09–3.54 Å
S ×2 at 0.0000 0.0000 0.0000; neighbours 2 Hf at 2.50 Å, 4 Ba at 3.50 Å
Volume 555.1 Å³ per formula unit, formation energy -2.151 eV/atom

---

### Ba6Hf5S16
Space group I4/mmm (No. 139), 54 atoms in the conventional cell
Cell: a = 4.956 Å, c = 55.143 Å
Ba ×4 at 0.0000 0.0000 0.7177; neighbours 9 S at 3.09–3.54 Å
Ba ×4 at 0.5000 0.5000 0.8674; neighbours 12 S at 3.43–3.55 Å
Ba ×4 at 0.0000 0.0000 0.5445; neighbours 12 S at 3.49–3.52 Å
Hf ×4 at 0.0000 0.0000 0.9096; neighbours 6 S at 2.46–2.50 Å
Hf ×2 at 0.5000 0.5000 0.5000; neighbours 6 S at 2.48 Å
Hf ×4 at 0.0000 0.0000 0.8184; neighbours 6 S at 2.47–2.56 Å
S ×4 at 0.0000 0.0000 0.7737; neighbours 1 Hf at 2.47 Å, 5 Ba at 3.09–3.54 Å
S ×4 at 0.0000 0.0000 0.9550; neighbours 2 Hf at 2.48–2.50 Å, 4 Ba at 3.50 Å
S ×8 at 0.0000 0.5000 0.6787; neighbours 2 Hf at 2.48 Å, 4 Ba at 3.28–3.55 Å
S ×8 at 0.5000 0.0000 0.9103; neighbours 2 Hf at 2.48 Å, 4 Ba at 3.43–3.52 Å
S ×4 at 0.5000 0.5000 0.6351; neighbours 2 Hf at 2.46–2.56 Å, 4 Ba at 3.51 Å
S ×4 at 0.0000 0.5000 0.0000; neighbours 2 Hf at 2.48 Å, 4 Ba at 3.49 Å
Volume 677.3 Å³ per formula unit, formation energy -2.142 eV/atom

---

### BaHg2
Space group Imma (No. 74), 12 atoms in the conventional cell
Cell: a = 5.087 Å, b = 8.102 Å, c = 8.811 Å
Ba ×4 at 0.0000 0.7500 0.0011; neighbours 12 Hg at 3.56 Å, 8 Ba at 4.05–5.10 Å
Hg ×8 at 0.0000 0.9984 0.6666; neighbours 3 Hg at 2.94 Å, 6 Ba at 3.56 Å
Volume 90.8 Å³ per formula unit, formation energy -0.604 eV/atom

---

### BaHg11
Space group Pm-3m (No. 221), 36 atoms in the conventional cell
Cell: a = 9.512 Å
Ba ×3 at 0.5000 0.5000 0.0000; neighbours 20 Hg at 3.60–3.89 Å
Hg ×1 at 0.0000 0.0000 0.0000; neighbours 12 Hg at 3.12 Å
Hg ×8 at 0.6544 0.6544 0.6544; neighbours 6 Hg at 2.94–2.97 Å, 3 Ba at 3.89 Å
Hg ×12 at 0.8459 0.8459 0.5000; neighbours 8 Hg at 2.93–3.03 Å, 2 Ba at 3.60 Å
Hg ×12 at 0.7679 0.7679 0.0000; neighbours 9 Hg at 3.03–3.12 Å, 1 Ba at 3.60 Å
Volume 286.9 Å³ per formula unit, formation energy -0.238 eV/atom
Same arrangement of atoms: RbHg11, SrHg11